## Crystal structures (calculated, from a machine-learned potential, ±0.03 eV/atom)

### K4MnAs2S8
Space group P2/c (No. 13), 60 atoms in the conventional cell
Cell: a = 9.118 Å, b = 8.525 Å, c = 21.535 Å, β = 109.99 °
K ×2 at 0.5000 0.8780 0.2500
K ×4 at 0.9696 0.6149 0.3646
K ×4 at 0.2044 0.8947 0.8359
K ×4 at 0.2300 0.8821 0.0157
K ×2 at 0.5000 0.5950 0.7500
Mn ×4 at 0.3737 0.3699 0.0416
As ×4 at 0.6185 0.6656 0.1142
As ×4 at 0.8269 0.1883 0.3759
S ×4 at 0.1497 0.3020 0.2087
S ×4 at 0.5836 0.1469 0.3672
S ×4 at 0.9107 0.3416 0.4616
S ×4 at 0.5974 0.1599 0.5390
S ×4 at 0.7801 0.2631 0.7071
S ×4 at 0.3201 0.4530 0.4286
S ×4 at 0.3906 0.6111 0.1190
S ×4 at 0.9560 0.0262 0.8931
Volume 393.3 Å³ per formula unit, formation energy -0.942 eV/atom

### K2MoAs2O9
Space group P2_1/c (No. 14), 56 atoms in the conventional cell
Cell: a = 7.403 Å, b = 13.774 Å, c = 9.506 Å, β = 115.87 °
K ×4 at 0.3292 0.9516 0.1239
K ×4 at 0.9682 0.9101 0.6455
Mo ×4 at 0.5719 0.7828 0.8257
As ×4 at 0.1336 0.3407 0.3109
As ×4 at 0.7191 0.3342 0.0361
O ×4 at 0.4452 0.6362 0.3866
O ×4 at 0.3017 0.1403 0.2414
O ×4 at 0.7939 0.7613 0.0371
O ×4 at 0.5569 0.3398 0.1145
O ×4 at 0.7867 0.0627 0.4903
O ×4 at 0.7042 0.6557 0.7677
O ×4 at 0.6498 0.2469 0.3867
O ×4 at 0.0720 0.7265 0.8215
O ×4 at 0.0673 0.0548 0.8561
Volume 218.1 Å³ per formula unit, formation energy -1.871 eV/atom